BaLaQ5 (P2_1/m), Q = Cl, Br and I (calculated, ±0.03 eV/atom)

| compound | a (Å) | b (Å) | c (Å) | β (°) | volume per formula unit (Å³) | Q–La distance (Å) | formation energy (eV/atom) |
| --- | --- | --- | --- | --- | --- | --- | --- |
| BaLaCl5 | 7.446 | 4.502 | 12.841 | 93.9 | 214.7 | 2.75 | −2.747 |
| BaLaBr5 | 7.903 | 4.613 | 13.537 | 92.3 | 246.6 | 2.90 | −2.321 |
| BaLaI5 | 8.637 | 4.770 | 14.694 | 91.1 | 302.6 | 3.14 | −1.841 |